Crystal structures (computed, machine-learned potential, ±0.7 kcal/mol per atom)

### Zn4Cu10FeSn5Se20
Space group C2 (No. 5), 80 atoms in the conventional cell
Cell: a = 20.446 Å, b = 5.664 Å, c = 16.042 Å, β = 101.19 °
Zn ×4; neighbours 4 Se at 2.46 Å
Zn ×4; neighbours 4 Se at 2.46 Å
Fe ×2; neighbours 4 Se at 2.46 Å
Cu ×4; neighbours 4 Se at 2.41 Å
Cu ×4; neighbours 4 Se at 2.41 Å
Cu ×4; neighbours 4 Se at 2.41 Å
Cu ×4; neighbours 4 Se at 2.41 Å
Cu ×4; neighbours 4 Se at 2.41 Å
Sn ×4; neighbours 4 Se at 2.54 Å
Sn ×2; neighbours 4 Se at 2.55 Å
Sn ×4; neighbours 4 Se at 2.55 Å
Se ×4; neighbours 2 Cu at 2.41 Å, 1 Zn at 2.46 Å, 1 Sn at 2.54 Å
Se ×4; neighbours 2 Cu at 2.41 Å, 1 Zn at 2.47 Å, 1 Sn at 2.55 Å
Se ×4; neighbours 2 Cu at 2.41 Å, 1 Fe at 2.46 Å, 1 Sn at 2.55 Å
Se ×4; neighbours 2 Cu at 2.41 Å, 1 Zn at 2.46 Å, 1 Sn at 2.55 Å
Se ×4; neighbours 2 Cu at 2.41 Å, 1 Zn at 2.46 Å, 1 Sn at 2.55 Å
Se ×4; neighbours 2 Cu at 2.41 Å, 1 Zn at 2.46 Å, 1 Sn at 2.55 Å
Se ×4; neighbours 2 Cu at 2.41 Å, 1 Zn at 2.46 Å, 1 Sn at 2.55 Å
Se ×4; neighbours 2 Cu at 2.41 Å, 1 Zn at 2.46 Å, 1 Sn at 2.55 Å
Se ×4; neighbours 2 Cu at 2.41 Å, 1 Zn at 2.46 Å, 1 Sn at 2.55 Å
Se ×4; neighbours 2 Cu at 2.41 Å, 1 Fe at 2.46 Å, 1 Sn at 2.55 Å
Volume 911.2 Å³ per formula unit, formation energy -473 kcal/mol

---

### TlCuFeSe2
Space group I-4m2 (No. 119), 10 atoms in the conventional cell
Cell: a = 4.002 Å, c = 13.621 Å
Tl ×2; neighbours 8 Se at 3.42 Å
Fe ×2; neighbours 4 Se at 2.49 Å
Cu ×2; neighbours 4 Se at 2.49 Å
Se ×4; neighbours 2 Fe at 2.49 Å, 2 Cu at 2.49 Å, 4 Tl at 3.42 Å
Volume 109.1 Å³ per formula unit, formation energy -38 kcal/mol
Same arrangement of atoms: TlCoNiS2, CsCoCuS2, CsLiZnS2

---

### Tl2Cu3FeSe4
Space group P-4m2 (No. 115), 10 atoms in the conventional cell
Cell: a = 3.921 Å, c = 13.878 Å
Tl ×2; neighbours 8 Se at 3.19–3.65 Å
Fe ×1; neighbours 4 Se at 2.44 Å
Cu ×1; neighbours 4 Se at 2.49 Å
Cu ×1; neighbours 4 Se at 2.44 Å
Cu ×1; neighbours 4 Se at 2.49 Å
Se ×2; neighbours 2 Fe at 2.44 Å, 2 Cu at 2.44 Å, 4 Tl at 3.65 Å
Se ×2; neighbours 4 Cu at 2.49 Å, 4 Tl at 3.19 Å
Volume 213.4 Å³ per formula unit, formation energy -78 kcal/mol